Ternary oxides from TiO2 and oxides of the lanthanides (computed, machine-learned potential, ±4 kcal/mol)

- La: reaction La2O3 + 2 TiO2 = La2Ti2O7, reaction energy per formula unit formed -42 kcal/mol
- Ce: reaction Ce2O3 + 2 TiO2 = Ce2Ti2O7, reaction energy per formula unit formed -28 kcal/mol
- Pr: reaction Pr2O3 + 2 TiO2 = Pr2Ti2O7, reaction energy per formula unit formed -37 kcal/mol
- Nd: reaction Nd2O3 + 2 TiO2 = Nd2Ti2O7, reaction energy per formula unit formed -35 kcal/mol
- Sm: reaction Sm2O3 + 2 TiO2 = Sm2Ti2O7, reaction energy per formula unit formed -27 kcal/mol
- Eu: reaction Eu2O3 + 2 TiO2 = Eu2Ti2O7, reaction energy per formula unit formed -24 kcal/mol
- Gd: reaction Gd2O3 + 2 TiO2 = Gd2Ti2O7, reaction energy per formula unit formed -24 kcal/mol
- Tb: reaction Tb2O3 + 2 TiO2 = Tb2Ti2O7, reaction energy per formula unit formed -27 kcal/mol
- Dy: reaction Dy2O3 + 2 TiO2 = Dy2Ti2O7, reaction energy per formula unit formed -26 kcal/mol
- Ho: reaction Ho2O3 + 2 TiO2 = Ho2Ti2O7, reaction energy per formula unit formed -24 kcal/mol
- Er: reaction Er2O3 + 2 TiO2 = Er2Ti2O7, reaction energy per formula unit formed -20 kcal/mol
- Tm: reaction Tm2O3 + 2 TiO2 = Tm2Ti2O7, reaction energy per formula unit formed -21 kcal/mol
- Lu: reaction Lu2O3 + 2 TiO2 = Lu2Ti2O7, reaction energy per formula unit formed -12 kcal/mol

---

Ternary oxides from WO3 and oxides of the lanthanides (±5 kcal/mol)

element	reaction	energy per formula unit of product (kcal/mol)
La	La2O3 + 2 WO3 -> La2W2O9	-63
Pr	Pr2O3 + 2 WO3 -> Pr2W2O9	-54
Nd	Nd2O3 + 2 WO3 -> Nd2W2O9	-53
Gd	Gd2O3 + 2 WO3 -> Gd2W2O9	-42
Dy	Dy2O3 + 2 WO3 -> Dy2W2O9	-29

---

Ternary oxides from WO3 and oxides of the lanthanides (±0.15 eV)

- La: reaction La2O3 + WO3 ⟶ La2WO6, energy per formula unit of product −1.89 eV, change in volume −2.2 %
- Ce: reaction Ce2O3 + WO3 ⟶ Ce2WO6, energy per formula unit of product −1.79 eV, change in volume −2.6 %
- Pr: reaction Pr2O3 + WO3 ⟶ Pr2WO6, energy per formula unit of product −1.72 eV, change in volume −9.4 %
- Nd: reaction Nd2O3 + WO3 ⟶ Nd2WO6, energy per formula unit of product −1.69 eV, change in volume −9.7 %
- Sm: reaction Sm2O3 + WO3 ⟶ Sm2WO6, energy per formula unit of product −1.57 eV, change in volume −11.9 %
- Eu: reaction Eu2O3 + WO3 ⟶ Eu2WO6, energy per formula unit of product −1.40 eV, change in volume −9.9 %
- Gd: reaction Gd2O3 + WO3 ⟶ Gd2WO6, energy per formula unit of product −1.44 eV, change in volume −10.2 %
- Tb: reaction Tb2O3 + WO3 ⟶ Tb2WO6, energy per formula unit of product −1.46 eV, change in volume −12.0 %
- Dy: reaction Dy2O3 + WO3 ⟶ Dy2WO6, energy per formula unit of product −1.44 eV, change in volume −12.0 %
- Ho: reaction Ho2O3 + WO3 ⟶ Ho2WO6, energy per formula unit of product −1.40 eV, change in volume −12.2 %
- Er: reaction Er2O3 + WO3 ⟶ Er2WO6, energy per formula unit of product −1.37 eV, change in volume −12.3 %
- Tm: reaction Tm2O3 + WO3 ⟶ Tm2WO6, energy per formula unit of product −1.29 eV, change in volume −12.3 %
- Lu: reaction Lu2O3 + WO3 ⟶ Lu2WO6, energy per formula unit of product −1.09 eV, change in volume −12.4 %

---

Ternary oxides from Au2O3 and oxides of the lanthanides (±0.2 eV)

element,reaction,reaction energy per formula unit formed (eV)
La,2 La2O3 + Au2O3 → La4Au2O9,-2.12
Nd,2 Nd2O3 + Au2O3 → Nd4Au2O9,-1.96
Sm,2 Sm2O3 + Au2O3 → Sm4Au2O9,-1.83
Eu,2 Eu2O3 + Au2O3 → Eu4Au2O9,-1.42
Gd,2 Gd2O3 + Au2O3 → Gd4Au2O9,-1.62